## Crystal structures (computed, machine-learned potential, ±0.03 eV per atom)

### MnCr2V3P6O24
Space group P1 (No. 1), 36 atoms in the conventional cell
Cell: a = 8.287 Å, b = 8.342 Å, c = 8.475 Å, α = 60.87 °, β = 60.91 °, γ = 61.49 °
Mn ×1 at 0.1471 0.1463 0.1466; neighbours 6 O at 2.00–2.31 Å
V ×1 at 0.6477 0.6462 0.6416; neighbours 6 O at 1.81–1.99 Å
V ×1 at 0.8517 0.8592 0.8620; neighbours 6 O at 1.92–2.10 Å
V ×1 at 0.3551 0.3571 0.3558; neighbours 6 O at 1.85–2.01 Å
Cr ×1 at 0.0006 0.0001 0.0020; neighbours 6 O at 2.00–2.05 Å
Cr ×1 at 0.5011 0.5004 0.5020; neighbours 6 O at 2.12–2.35 Å
P ×1 at 0.9516 0.2476 0.5552; neighbours 4 O at 1.48–1.56 Å
P ×1 at 0.5460 0.9511 0.2520; neighbours 4 O at 1.48–1.56 Å
P ×1 at 0.2471 0.5559 0.9587; neighbours 4 O at 1.48–1.56 Å
P ×1 at 0.7511 0.4510 0.0362; neighbours 4 O at 1.51–1.54 Å
P ×1 at 0.4585 0.0449 0.7433; neighbours 4 O at 1.51–1.56 Å
P ×1 at 0.0448 0.7489 0.4515; neighbours 4 O at 1.50–1.56 Å
O ×1 at 0.4835 0.1167 0.3216; neighbours 1 P at 1.53 Å, 1 V at 1.86 Å
O ×1 at 0.3119 0.5033 0.1240; neighbours 1 P at 1.53 Å, 1 V at 1.85 Å
O ×1 at 0.1152 0.3205 0.5060; neighbours 1 P at 1.54 Å, 1 V at 1.85 Å
O ×1 at 0.9495 0.0857 0.7540; neighbours 1 P at 1.56 Å, 1 V at 2.03 Å, 1 Cr at 2.05 Å
O ×1 at 0.9825 0.1820 0.4062; neighbours 1 P at 1.48 Å, 1 Mn at 2.03 Å
O ×1 at 0.7479 0.4035 0.5855; neighbours 1 P at 1.55 Å, 1 V at 1.99 Å, 1 Cr at 2.15 Å
O ×1 at 0.7481 0.9519 0.0938; neighbours 1 P at 1.56 Å, 1 Cr at 2.02 Å, 1 V at 2.10 Å
O ×1 at 0.5753 0.7506 0.4127; neighbours 1 P at 1.56 Å, 1 V at 1.97 Å, 1 Cr at 2.13 Å
O ×1 at 0.8140 0.6094 0.0070; neighbours 1 P at 1.51 Å, 1 V at 1.93 Å
O ×1 at 0.4048 0.5957 0.7616; neighbours 1 P at 1.54 Å, 1 V at 1.91 Å, 1 Cr at 2.35 Å
O ×1 at 0.9115 0.2562 0.0320; neighbours 1 P at 1.54 Å, 1 Cr at 2.00 Å, 1 Mn at 2.21 Å
O ×1 at 0.6084 0.0142 0.8166; neighbours 1 P at 1.51 Å, 1 V at 1.92 Å
O ×1 at 0.4040 0.9648 0.1842; neighbours 1 P at 1.48 Å, 1 Mn at 2.01 Å
O ×1 at 0.0812 0.7525 0.9579; neighbours 1 P at 1.56 Å, 1 Cr at 2.01 Å, 1 V at 2.06 Å
O ×1 at 0.5939 0.4197 0.2356; neighbours 1 P at 1.54 Å, 1 V at 1.93 Å, 1 Cr at 2.33 Å
O ×1 at 0.1866 0.4047 0.9779; neighbours 1 P at 1.48 Å, 1 Mn at 2.00 Å
O ×1 at 0.4362 0.2480 0.5864; neighbours 1 P at 1.56 Å, 1 V at 2.01 Å, 1 Cr at 2.12 Å
O ×1 at 0.2601 0.0370 0.8972; neighbours 1 P at 1.53 Å, 1 Cr at 2.00 Å, 1 Mn at 2.31 Å
O ×1 at 0.2500 0.5936 0.4268; neighbours 1 P at 1.56 Å, 1 V at 2.00 Å, 1 Cr at 2.15 Å
O ×1 at 0.0007 0.8130 0.6092; neighbours 1 P at 1.50 Å, 1 V at 2.01 Å
O ×1 at 0.0402 0.9048 0.2552; neighbours 1 P at 1.54 Å, 1 Cr at 2.03 Å, 1 Mn at 2.19 Å
O ×1 at 0.8923 0.6588 0.5054; neighbours 1 P at 1.54 Å, 1 V at 1.81 Å
O ×1 at 0.6696 0.5123 0.8819; neighbours 1 P at 1.52 Å, 1 V at 1.84 Å
O ×1 at 0.5302 0.8923 0.6546; neighbours 1 P at 1.52 Å, 1 V at 1.84 Å
Volume 424.4 Å³ per formula unit, formation energy -88.09 eV per formula unit

### Mn3Cr2VP6O24
Space group P1 (No. 1), 36 atoms in the conventional cell
Cell: a = 8.188 Å, b = 8.196 Å, c = 8.339 Å, α = 62.20 °, β = 62.29 °, γ = 62.51 °
Mn ×1 at 0.3541 0.3491 0.3531; neighbours 6 O at 2.01–2.25 Å
Mn ×1 at 0.1489 0.1429 0.1435; neighbours 6 O at 1.85–2.22 Å
Mn ×1 at 0.6397 0.6500 0.6407; neighbours 6 O at 1.85–2.19 Å
V ×1 at 0.8519 0.8486 0.8582; neighbours 6 O at 1.79–2.01 Å
Cr ×1 at 0.9955 0.0009 0.9971; neighbours 6 O at 1.99–2.11 Å
Cr ×1 at 0.5011 0.4976 0.5003; neighbours 6 O at 1.96–2.05 Å
P ×1 at 0.0415 0.4539 0.7466; neighbours 4 O at 1.51–1.54 Å
P ×1 at 0.4463 0.7520 0.0526; neighbours 4 O at 1.48–1.57 Å
P ×1 at 0.7562 0.0445 0.4509; neighbours 4 O at 1.51–1.57 Å
P ×1 at 0.2513 0.9475 0.5602; neighbours 4 O at 1.48–1.59 Å
P ×1 at 0.5535 0.2535 0.9457; neighbours 4 O at 1.48–1.58 Å
P ×1 at 0.9500 0.5472 0.2475; neighbours 4 O at 1.48–1.58 Å
O ×1 at 0.4807 0.6806 0.9021; neighbours 1 P at 1.48 Å, 1 Mn at 2.02 Å
O ×1 at 0.6817 0.8920 0.4803; neighbours 1 P at 1.51 Å, 1 Mn at 1.89 Å
O ×1 at 0.8850 0.5099 0.6665; neighbours 1 P at 1.51 Å, 1 Mn at 1.85 Å
O ×1 at 0.0503 0.2496 0.8949; neighbours 1 P at 1.54 Å, 1 Cr at 1.99 Å, 1 Mn at 2.22 Å
O ×1 at 0.9843 0.6056 0.8390; neighbours 1 P at 1.54 Å, 1 V at 1.82 Å
O ×1 at 0.2442 0.4529 0.6028; neighbours 1 P at 1.53 Å, 1 Cr at 2.01 Å, 1 Mn at 2.25 Å
O ×1 at 0.2444 0.9145 0.0668; neighbours 1 P at 1.57 Å, 1 Mn at 1.96 Å, 1 Cr at 2.09 Å
O ×1 at 0.4462 0.6072 0.2519; neighbours 1 P at 1.53 Å, 1 Cr at 2.01 Å, 1 Mn at 2.23 Å
O ×1 at 0.1832 0.9939 0.4019; neighbours 1 P at 1.49 Å, 1 Mn at 2.00 Å
O ×1 at 0.6067 0.2459 0.4502; neighbours 1 P at 1.54 Å, 1 Cr at 2.00 Å, 1 Mn at 2.23 Å
O ×1 at 0.0904 0.9180 0.7642; neighbours 1 P at 1.59 Å, 1 V at 1.98 Å, 1 Cr at 2.04 Å
O ×1 at 0.3923 0.1822 0.9894; neighbours 1 P at 1.51 Å, 1 Mn at 1.88 Å
O ×1 at 0.6099 0.8374 0.9888; neighbours 1 P at 1.56 Å, 1 V at 1.79 Å
O ×1 at 0.9109 0.0655 0.2467; neighbours 1 P at 1.57 Å, 1 Mn at 2.00 Å, 1 Cr at 2.11 Å
O ×1 at 0.4095 0.7409 0.5715; neighbours 1 P at 1.58 Å, 1 Mn at 1.94 Å, 1 Cr at 2.05 Å
O ×1 at 0.8380 0.9786 0.6105; neighbours 1 P at 1.53 Å, 1 V at 1.86 Å
O ×1 at 0.5688 0.4073 0.7416; neighbours 1 P at 1.56 Å, 1 Mn at 2.01 Å, 1 Cr at 2.04 Å
O ×1 at 0.7587 0.0922 0.9206; neighbours 1 P at 1.58 Å, 1 V at 2.01 Å, 1 Cr at 2.02 Å
O ×1 at 0.7446 0.5562 0.3935; neighbours 1 P at 1.54 Å, 1 Cr at 1.96 Å, 1 Mn at 2.19 Å
O ×1 at 0.0089 0.3873 0.1698; neighbours 1 P at 1.51 Å, 1 Mn at 1.85 Å
O ×1 at 0.9241 0.7547 0.0897; neighbours 1 P at 1.58 Å, 1 V at 1.98 Å, 1 Cr at 2.06 Å
O ×1 at 0.0959 0.5284 0.3180; neighbours 1 P at 1.48 Å, 1 Mn at 2.01 Å
O ×1 at 0.3192 0.0939 0.5471; neighbours 1 P at 1.48 Å, 1 Mn at 2.01 Å
O ×1 at 0.5321 0.3175 0.0956; neighbours 1 P at 1.48 Å, 1 Mn at 2.02 Å
Volume 416.3 Å³ per formula unit, formation energy -84.98 eV per formula unit